Relaxed crystal structures (calculated, ±5 kJ/mol per atom)

Cu7AlO12
Space group R-3 (No. 148), 60 atoms in the conventional cell
Cell: a = 9.753 Å, c = 7.063 Å
Al ×3 at 0.0000 0.0000 0.0000; neighbours 6 O at 1.95 Å
Cu ×18 at 0.6624 0.8314 0.5832; neighbours 4 O at 1.81–1.88 Å
Cu ×3 at 0.0000 0.0000 0.5000; neighbours 6 O at 2.04 Å
O ×18 at 0.4688 0.2989 0.2216; neighbours 2 Cu at 1.81–1.88 Å, 1 Al at 1.95 Å
O ×18 at 0.5421 0.6999 0.2742; neighbours 3 Cu at 1.82–2.04 Å
Volume 193.9 Å³ per formula unit, formation energy -1540 kJ/mol

Tl2MgMn2O6
Space group R-3 (No. 148), 33 atoms in the conventional cell
Cell: a = 4.972 Å, c = 22.943 Å
Mg ×3 at 0.3333 0.6667 0.6667; neighbours 6 O at 2.03 Å
Mn ×6 at 0.0000 0.0000 0.3333; neighbours 6 O at 1.91 Å
Tl ×6 at 0.6667 0.3333 0.4579; neighbours 3 O at 2.54 Å
O ×18 at 0.0191 0.6858 0.3779; neighbours 2 Mn at 1.91 Å, 1 Mg at 2.03 Å, 1 Tl at 2.54 Å
Volume 163.7 Å³ per formula unit, formation energy -1847 kJ/mol

LiVF4
Space group C2/m (No. 12), 48 atoms in the conventional cell
Cell: a = 14.965 Å, b = 3.864 Å, c = 12.327 Å, β = 124.12 °
Li ×4 at 0.1760 0.0000 0.1722; neighbours 6 F at 1.85–2.27 Å
Li ×4 at 0.8467 0.5000 0.6581; neighbours 4 F at 1.87–2.10 Å
V ×4 at 0.9482 0.0000 0.1190; neighbours 6 F at 1.82–2.01 Å
V ×4 at 0.3522 0.5000 0.3523; neighbours 6 F at 1.87–1.94 Å
F ×4 at 0.9646 0.5000 0.1362; neighbours 2 V at 1.94 Å
F ×4 at 0.9005 0.0000 0.2380; neighbours 2 V at 1.91–1.96 Å
F ×4 at 0.8129 0.0000 0.9696; neighbours 1 V at 1.82 Å, 1 Li at 1.85 Å
F ×4 at 0.3398 0.0000 0.3376; neighbours 2 V at 1.94 Å, 1 Li at 2.14 Å
F ×4 at 0.2009 0.5000 0.2139; neighbours 1 V at 1.92 Å, 3 Li at 1.98–2.06 Å
F ×4 at 0.3033 0.5000 0.4629; neighbours 1 Li at 1.87 Å, 1 V at 1.87 Å
F ×4 at 0.8995 0.0000 0.7343; neighbours 1 V at 1.96 Å, 3 Li at 2.02–2.10 Å
F ×2 at 0.0000 0.0000 0.5000; neighbours 2 V at 1.92 Å
F ×2 at 0.0000 0.0000 0.0000; neighbours 2 V at 2.01 Å, 2 Li at 2.27 Å
Volume 73.8 Å³ per formula unit, formation energy -1808 kJ/mol

PbH5C2N6SBr
Space group P2_1/c (No. 14), 64 atoms in the conventional cell
Cell: a = 9.794 Å, b = 11.400 Å, c = 7.501 Å, β = 106.94 °
H ×4 at 0.4550 0.6027 0.8664; neighbours 1 N at 1.02 Å
H ×4 at 0.6574 0.4243 0.3413; neighbours 1 N at 1.02 Å
H ×4 at 0.4001 0.3331 0.4355; neighbours 1 N at 1.02 Å
H ×4 at 0.4293 0.1065 0.2676; neighbours 1 N at 1.02 Å
H ×4 at 0.2588 0.3789 0.2733; neighbours 1 N at 1.02 Å
Pb ×4 at 0.8450 0.3390 0.0726; neighbours 3 N at 2.42–2.72 Å, 2 S at 2.82–3.40 Å, 2 Br at 3.14–3.36 Å
C ×4 at 0.2593 0.1070 0.3722; neighbours 3 N at 1.32–1.36 Å
C ×4 at 0.1126 0.2391 0.4202; neighbours 2 N at 1.32–1.38 Å, 1 S at 1.72 Å
S ×4 at 0.0354 0.3729 0.4321; neighbours 1 C at 1.72 Å, 2 Pb at 2.82–3.40 Å
Br ×4 at 0.3576 0.6233 0.3337; neighbours 2 Pb at 3.14–3.36 Å
N ×4 at 0.1589 0.0511 0.4223; neighbours 1 C at 1.32 Å, 1 N at 1.39 Å, 1 Pb at 2.42 Å
N ×4 at 0.0645 0.1350 0.4499; neighbours 1 C at 1.32 Å, 1 N at 1.39 Å, 1 Pb at 2.59 Å
N ×4 at 0.3762 0.0580 0.3405; neighbours 1 H at 1.02 Å, 1 C at 1.36 Å, 1 N at 1.42 Å
N ×4 at 0.2365 0.2237 0.3713; neighbours 2 C at 1.35–1.38 Å, 1 N at 1.40 Å
N ×4 at 0.3612 0.5633 0.7988; neighbours 2 H at 1.02 Å, 1 N at 1.42 Å, 1 Pb at 2.72 Å
N ×4 at 0.3219 0.3074 0.3191; neighbours 2 H at 1.02 Å, 1 N at 1.40 Å
Volume 200.3 Å³ per formula unit, formation energy 39 kJ/mol

Li4Y3CrO8
Space group C222 (No. 21), 32 atoms in the conventional cell
Cell: a = 6.103 Å, b = 9.736 Å, c = 6.121 Å
Li ×2 at 0.5000 0.5000 0.0000; neighbours 4 O at 2.19 Å
Li ×2 at 0.5000 0.0000 0.5000; neighbours 4 O at 2.14 Å
Li ×4 at 0.2500 0.2500 0.2466; neighbours 4 O at 2.16–2.21 Å
Y ×2 at 0.5000 0.0000 0.0000; neighbours 6 O at 2.22–2.26 Å
Y ×4 at 0.2500 0.7500 0.2592; neighbours 6 O at 2.16–2.32 Å
Cr ×2 at 0.0000 0.0000 0.5000; neighbours 6 O at 2.03–2.07 Å
O ×4 at 0.5000 0.2282 0.0000; neighbours 2 Li at 2.16 Å, 3 Y at 2.21 Å
O ×4 at 0.5000 0.7082 0.5000; neighbours 1 Cr at 2.03 Å, 2 Y at 2.16 Å, 2 Li at 2.21 Å
O ×8 at 0.7581 0.0118 0.2644; neighbours 1 Cr at 2.07 Å, 2 Li at 2.14–2.19 Å, 2 Y at 2.26–2.32 Å
Volume 181.8 Å³ per formula unit, formation energy -4616 kJ/mol

BeO2
Space group Pc (No. 7), 36 atoms in the conventional cell
Cell: a = 10.336 Å, b = 4.402 Å, c = 8.340 Å, β = 95.98 °
Be ×2 at 0.6099 0.2225 0.5167; neighbours 4 O at 1.56 Å
Be ×2 at 0.3954 0.7277 0.4857; neighbours 4 O at 1.56–1.77 Å
Be ×2 at 0.8841 0.1023 0.7146; neighbours 4 O at 1.59–1.63 Å
Be ×2 at 0.1224 0.6099 0.2852; neighbours 4 O at 1.59–1.63 Å
Be ×2 at 0.8919 0.6222 0.9208; neighbours 4 O at 1.59–1.64 Å
Be ×2 at 0.1149 0.1266 0.0808; neighbours 4 O at 1.59–1.63 Å
O ×2 at 0.8980 0.2642 0.8915; neighbours 1 O at 1.46 Å, 2 Be at 1.60–1.63 Å
O ×2 at 0.1060 0.7686 0.1080; neighbours 1 O at 1.45 Å, 2 Be at 1.60–1.63 Å
O ×2 at 0.2662 0.3283 0.8755; neighbours 1 O at 1.54 Å, 2 Be at 1.56–1.62 Å
O ×2 at 0.7389 0.8631 0.1197; neighbours 1 O at 1.54 Å, 2 Be at 1.56–1.63 Å
O ×2 at 0.4771 0.9295 0.9533; neighbours 2 Be at 1.57–1.76 Å, 1 O at 1.58 Å
O ×2 at 0.4792 0.6127 0.0424; neighbours 2 Be at 1.57–1.77 Å, 1 O at 1.58 Å
O ×2 at 0.0392 0.2461 0.9166; neighbours 1 O at 1.46 Å, 2 Be at 1.59 Å
O ×2 at 0.9650 0.7470 0.0841; neighbours 1 O at 1.45 Å, 2 Be at 1.59 Å
O ×2 at 0.7435 0.2729 0.4502; neighbours 1 O at 1.54 Å, 2 Be at 1.56–1.64 Å
O ×2 at 0.2608 0.7583 0.5531; neighbours 1 O at 1.54 Å, 2 Be at 1.56–1.63 Å
O ×2 at 0.9336 0.2359 0.2546; neighbours 1 O at 1.46 Å, 2 Be at 1.60–1.62 Å
O ×2 at 0.0739 0.7313 0.7473; neighbours 1 O at 1.46 Å, 2 Be at 1.60 Å
Volume 31.4 Å³ per formula unit, formation energy -455 kJ/mol